# Mixtures of solids and their lowest-energy products at 0 K (calculated)

4 NaF + Y = 3 Na + NaYF4   -6 ± 4 kcal/mol
Gd2Te3 + Er2Te3: no products of lower energy found
Bi2Se3 + ThSe2: no products of lower energy found
MoS2 + Sn: no products of lower energy found
Rb2S + BeS: no products of lower energy found
ZrS2 + Tc: no products of lower energy found
PrBr3 + Au: no products of lower energy found
2 RuTe2 + 3 Sm = 2 Ru + Sm3Te4   -225 ± 8 kcal/mol

---

# Reactions of solids, 0 K

2 NaF + MgCl2 = 2 NaCl + MgF2   -157 ± 5 kJ/mol
LiI + NaBr = LiBr + NaI   -7 ± 3 kJ/mol
Li2Te + CaSe = Li2Se + CaTe   8 ± 14 kJ/mol
4 AgBr + ZrO2 = 2 Ag2O + ZrBr4   709 ± 18 kJ/mol
Na2Te + CdF2 = 2 NaF + CdTe   -228 ± 17 kJ/mol
BaBr2 + ZnF2 = BaF2 + ZnBr2   -14 ± 4 kJ/mol
K2Te + SrI2 = 2 KI + SrTe   -137 ± 17 kJ/mol
Sc2Te3 + 2 YN = 2 ScN + Y2Te3   -202 ± 30 kJ/mol

---

3 NaF + YBr3 ⟶ 3 NaBr + YF3   −237 ± 7 kJ/mol
3 Ag2Se + 2 NdI3 ⟶ 6 AgI + Nd2Se3   −126 ± 50 kJ/mol
Sc2O3 + Gd2Te3 ⟶ Sc2Te3 + Gd2O3   184 ± 30 kJ/mol
4 Li3N + 3 HfBr4 ⟶ 12 LiBr + Hf3N4   −2530 ± 100 kJ/mol
Rb2Te + 2 CsF ⟶ 2 RbF + Cs2Te   −20 ± 20 kJ/mol
4 ScCl3 + 3 ZrTe2 ⟶ 2 Sc2Te3 + 3 ZrCl4   349 ± 70 kJ/mol
3 KBr + NdN ⟶ K3N + NdBr3   810 ± 30 kJ/mol
Cs2Se + BaBr2 ⟶ 2 CsBr + BaSe   −141 ± 17 kJ/mol